Relaxed crystal structure (computed, ±0.05 eV/atom)

SrMg2Bi2
Space group P-3m1 (No. 164), 5 atoms in the conventional cell
Cell: a = 4.769 Å, c = 7.882 Å
Sr ×1 at 0.0000 0.0000 0.0000; neighbours 6 Bi at 3.40 Å, 6 Mg at 4.03 Å, 6 Sr at 4.77 Å
Mg ×2 at 0.6667 0.3333 0.3728; neighbours 4 Bi at 2.91–2.95 Å, 3 Mg at 3.41 Å, 3 Sr at 4.03 Å
Bi ×2 at 0.6667 0.3333 0.7468; neighbours 4 Mg at 2.91–2.95 Å, 3 Sr at 3.40 Å
Volume 155.2 Å³ per formula unit, formation energy -0.752 eV/atom
Same arrangement of atoms: EuCd2Sb2, BaCd2As2, SrMn2Sb2, CaCd2P2